# Relaxed crystal structures (calculated, ±5 kJ/mol per atom)

### Zn5H14P6N2O22
Space group P-1 (No. 2), 49 atoms in the conventional cell
Cell: a = 7.122 Å, b = 9.493 Å, c = 10.425 Å, α = 63.37 °, β = 77.92 °, γ = 78.83 °
Zn ×1 at 0.5000 0.0000 0.5000; neighbours 2 O at 1.77 Å
Zn ×2 at 0.6188 0.1596 0.9842; neighbours 4 O at 1.91–1.99 Å
Zn ×2 at 0.3324 0.5282 0.6593; neighbours 4 O at 1.92–2.00 Å
P ×2 at 0.2555 0.7829 0.7785; neighbours 1 H at 1.39 Å, 3 O at 1.51–1.55 Å
P ×2 at 0.7366 0.3626 0.6630; neighbours 1 H at 1.39 Å, 3 O at 1.52–1.54 Å
P ×2 at 0.2261 0.1966 0.8938; neighbours 1 H at 1.39 Å, 3 O at 1.51–1.54 Å
H ×2 at 0.1186 0.9148 0.7578; neighbours 1 P at 1.39 Å
H ×2 at 0.9149 0.4219 0.6140; neighbours 1 P at 1.39 Å
H ×2 at 0.0427 0.1700 0.9728; neighbours 1 P at 1.39 Å
H ×2 at 0.2763 0.3329 0.0953; neighbours 1 N at 1.03 Å
H ×2 at 0.2294 0.5261 0.0577; neighbours 1 N at 1.03 Å
H ×2 at 0.2988 0.4050 0.2150; neighbours 1 N at 1.03 Å
H ×2 at 0.0786 0.3956 0.1837; neighbours 1 N at 1.03 Å
N ×2 at 0.2200 0.4131 0.1394; neighbours 4 H at 1.03 Å
O ×2 at 0.5971 0.4892 0.6997; neighbours 1 P at 1.54 Å, 1 Zn at 1.95 Å
O ×2 at 0.4396 0.8410 0.6704; neighbours 1 P at 1.55 Å, 1 Zn at 1.77 Å
O ×2 at 0.3043 0.7126 0.9312; neighbours 1 P at 1.51 Å, 1 Zn at 1.99 Å
O ×2 at 0.1721 0.6667 0.7497; neighbours 1 P at 1.51 Å, 1 Zn at 2.00 Å
O ×2 at 0.6784 0.3389 0.5427; neighbours 1 P at 1.52 Å, 1 Zn at 1.92 Å
O ×2 at 0.3134 0.0497 0.8698; neighbours 1 P at 1.52 Å, 1 Zn at 1.93 Å
O ×2 at 0.7635 0.2074 0.7960; neighbours 1 P at 1.52 Å, 1 Zn at 1.91 Å
O ×2 at 0.3412 0.2228 0.9893; neighbours 1 P at 1.54 Å, 1 Zn at 1.95 Å
O ×2 at 0.1983 0.3424 0.7535; neighbours 1 P at 1.51 Å, 1 Zn at 1.92 Å
O ×2 at 0.1176 0.2381 0.4930; neighbours 1 O at 1.21 Å
O ×2 at 0.1394 0.1202 0.4721; neighbours 1 O at 1.21 Å
Volume 612.1 Å³ per formula unit, formation energy -6579 kJ/mol

### PdRuH15N9O11
Space group P-1 (No. 2), 74 atoms in the conventional cell
Cell: a = 9.016 Å, b = 10.045 Å, c = 10.050 Å, α = 99.80 °, β = 109.06 °, γ = 115.29 °
H ×2 at 0.7241 0.2305 0.8672; neighbours 1 O at 0.96 Å
H ×2 at 0.7257 0.0385 0.5789; neighbours 1 N at 1.02 Å
H ×2 at 0.6651 0.1676 0.6188; neighbours 1 N at 1.02 Å
H ×2 at 0.7899 0.1919 0.5284; neighbours 1 N at 1.02 Å
H ×2 at 0.9835 0.0213 0.8669; neighbours 1 N at 1.02 Å
H ×2 at 0.9480 0.1135 0.9934; neighbours 1 N at 1.02 Å
H ×2 at 0.7813 0.0028 0.8233; neighbours 1 N at 1.02 Å
H ×2 at 0.3334 0.4280 0.0657; neighbours 1 N at 1.02 Å
H ×2 at 0.2250 0.5233 0.0841; neighbours 1 N at 1.02 Å
H ×2 at 0.1709 0.3591 0.1189; neighbours 1 N at 1.02 Å
H ×2 at 0.9548 0.4858 0.7005; neighbours 1 N at 1.02 Å
H ×2 at 0.0913 0.5767 0.8852; neighbours 1 N at 1.03 Å
H ×2 at 0.1721 0.5374 0.7661; neighbours 1 N at 1.02 Å
H ×2 at 0.9423 0.1974 0.2397; neighbours 1 O at 0.97 Å
H ×2 at 0.1306 0.2098 0.2957; neighbours 1 O at 0.97 Å
Pd ×1 at 0.5000 0.5000 0.5000; neighbours 4 N at 2.02 Å
Pd ×1 at 0.5000 0.0000 0.0000; neighbours 4 N at 2.02 Å
Ru ×2 at 0.0012 0.2832 0.8260; neighbours 5 N at 1.74–2.11 Å, 1 O at 1.96 Å
N ×2 at 0.1295 0.2387 0.7492; neighbours 1 O at 1.15 Å, 1 Ru at 1.74 Å
N ×2 at 0.4292 0.2895 0.5250; neighbours 2 O at 1.22–1.25 Å, 1 Pd at 2.02 Å
N ×2 at 0.6589 0.4711 0.4087; neighbours 2 O at 1.23 Å, 1 Pd at 2.02 Å
N ×2 at 0.4347 0.1687 0.9897; neighbours 2 O at 1.23 Å, 1 Pd at 2.03 Å
N ×2 at 0.5995 0.0794 0.2274; neighbours 2 O at 1.24 Å, 1 Pd at 2.02 Å
N ×2 at 0.7700 0.1561 0.6135; neighbours 3 H at 1.02 Å, 1 Ru at 2.10 Å
N ×2 at 0.9191 0.0804 0.8820; neighbours 3 H at 1.02 Å, 1 Ru at 2.09 Å
N ×2 at 0.2095 0.4142 0.0495; neighbours 3 H at 1.02 Å, 1 Ru at 2.11 Å
N ×2 at 0.0611 0.4958 0.7881; neighbours 3 H at 1.02 Å, 1 Ru at 2.10 Å
O ×2 at 0.8480 0.3192 0.9107; neighbours 1 H at 0.96 Å, 1 Ru at 1.96 Å
O ×2 at 0.1957 0.1905 0.6905; neighbours 1 N at 1.15 Å
O ×2 at 0.2827 0.1684 0.4274; neighbours 1 N at 1.25 Å
O ×2 at 0.5311 0.2793 0.6327; neighbours 1 N at 1.22 Å
O ×2 at 0.6218 0.4646 0.2769; neighbours 1 N at 1.24 Å
O ×2 at 0.7903 0.4607 0.4822; neighbours 1 N at 1.23 Å
O ×2 at 0.5252 0.2814 0.9603; neighbours 1 N at 1.23 Å
O ×2 at 0.3023 0.1556 0.0107; neighbours 1 N at 1.24 Å
O ×2 at 0.4917 0.0473 0.2839; neighbours 1 N at 1.24 Å
O ×2 at 0.7671 0.1579 0.3108; neighbours 1 N at 1.24 Å
O ×2 at 0.0389 0.2096 0.2109; neighbours 2 H at 0.97 Å
Volume 362.5 Å³ per formula unit, formation energy -1638 kJ/mol

### PrH20N5S4O16
Space group Cc (No. 9), 184 atoms in the conventional cell
Cell: a = 8.052 Å, b = 22.706 Å, c = 9.332 Å, β = 109.15 °
Pr ×4 at 0.5000 0.5775 0.4982; neighbours 10 O at 2.46–2.68 Å
H ×4 at 0.4886 0.8030 0.3821; neighbours 1 N at 1.03 Å
H ×4 at 0.5015 0.7669 0.5419; neighbours 1 N at 1.01 Å
H ×4 at 0.6143 0.8296 0.5483; neighbours 1 N at 1.02 Å
H ×4 at 0.3974 0.8317 0.5009; neighbours 1 N at 1.02 Å
H ×4 at 0.6322 0.9065 0.1489; neighbours 1 N at 1.03 Å
H ×4 at 0.6625 0.9738 0.2280; neighbours 1 N at 1.03 Å
H ×4 at 0.6713 0.9150 0.3361; neighbours 1 N at 1.03 Å
H ×4 at 0.4782 0.9344 0.2144; neighbours 1 N at 1.02 Å
H ×4 at 0.3719 0.9084 0.8514; neighbours 1 N at 1.03 Å
H ×4 at 0.3425 0.9761 0.7745; neighbours 1 N at 1.03 Å
H ×4 at 0.3315 0.9175 0.6650; neighbours 1 N at 1.03 Å
H ×4 at 0.5258 0.9364 0.7860; neighbours 1 N at 1.02 Å
H ×4 at 0.1451 0.7921 0.7900; neighbours 1 N at 1.03 Å
H ×4 at 0.1336 0.7836 0.6083; neighbours 1 N at 1.02 Å
H ×4 at 0.0776 0.8492 0.6718; neighbours 1 N at 1.03 Å
H ×4 at 0.9520 0.7901 0.6548; neighbours 1 N at 1.02 Å
H ×4 at 0.8525 0.7913 0.1983; neighbours 1 N at 1.03 Å
H ×4 at 0.8628 0.7835 0.3798; neighbours 1 N at 1.02 Å
H ×4 at 0.9297 0.8476 0.3172; neighbours 1 N at 1.03 Å
H ×4 at 0.0453 0.7858 0.3343; neighbours 1 N at 1.02 Å
S ×4 at 0.1595 0.9382 0.3691; neighbours 4 O at 1.47–1.49 Å
S ×4 at 0.8420 0.9393 0.6310; neighbours 4 O at 1.47–1.49 Å
S ×4 at 0.7892 0.6797 0.5769; neighbours 4 O at 1.46–1.49 Å
S ×4 at 0.2092 0.6777 0.4119; neighbours 4 O at 1.45–1.50 Å
N ×4 at 0.5011 0.8072 0.4947; neighbours 4 H at 1.01 Å
N ×4 at 0.6097 0.9327 0.2303; neighbours 4 H at 1.02 Å
N ×4 at 0.3943 0.9350 0.7707; neighbours 4 H at 1.02 Å
N ×4 at 0.0784 0.8041 0.6794; neighbours 4 H at 1.02 Å
N ×4 at 0.9215 0.8025 0.3091; neighbours 4 H at 1.02 Å
O ×4 at 0.9773 0.9236 0.2750; neighbours 1 S at 1.48 Å, 1 Pr at 2.65 Å
O ×4 at 0.1680 0.9920 0.4588; neighbours 1 S at 1.47 Å, 1 Pr at 2.46 Å
O ×4 at 0.2552 0.9479 0.2590; neighbours 1 S at 1.49 Å, 1 Pr at 2.68 Å
O ×4 at 0.2346 0.8895 0.4736; neighbours 1 S at 1.47 Å
O ×4 at 0.8322 0.9924 0.5384; neighbours 1 S at 1.47 Å, 1 Pr at 2.46 Å
O ×4 at 0.7500 0.9506 0.7433; neighbours 1 S at 1.49 Å, 1 Pr at 2.64 Å
O ×4 at 0.0249 0.9248 0.7227; neighbours 1 S at 1.48 Å, 1 Pr at 2.64 Å
O ×4 at 0.7628 0.8901 0.5302; neighbours 1 S at 1.47 Å
O ×4 at 0.7723 0.6253 0.4830; neighbours 1 S at 1.49 Å, 1 Pr at 2.49 Å
O ×4 at 0.7631 0.7320 0.4782; neighbours 1 S at 1.48 Å
O ×4 at 0.9624 0.6824 0.6922; neighbours 1 S at 1.46 Å
O ×4 at 0.6459 0.6755 0.6428; neighbours 1 S at 1.48 Å, 1 Pr at 2.67 Å
O ×4 at 0.2268 0.6245 0.5112; neighbours 1 S at 1.50 Å, 1 Pr at 2.48 Å
O ×4 at 0.0390 0.6794 0.2944; neighbours 1 S at 1.45 Å
O ×4 at 0.3562 0.6721 0.3504; neighbours 1 S at 1.48 Å, 1 Pr at 2.61 Å
O ×4 at 0.2343 0.7312 0.5075; neighbours 1 S at 1.48 Å
Volume 402.9 Å³ per formula unit, formation energy -5332 kJ/mol

### PtH8N8O2
Space group P-1 (No. 2), 38 atoms in the conventional cell
Cell: a = 6.294 Å, b = 7.960 Å, c = 8.129 Å, α = 81.80 °, β = 67.28 °, γ = 69.16 °
H ×2 at 0.8852 0.3509 0.1768; neighbours 1 N at 1.03 Å
H ×2 at 0.7986 0.3477 0.3968; neighbours 1 N at 1.02 Å
H ×2 at 0.5878 0.4007 0.3133; neighbours 1 N at 1.03 Å
H ×2 at 0.1781 0.6843 0.1715; neighbours 1 N at 1.02 Å
H ×2 at 0.1599 0.5148 0.3169; neighbours 1 N at 1.03 Å
H ×2 at 0.1782 0.4923 0.1086; neighbours 1 N at 1.03 Å
H ×2 at 0.6526 0.7728 0.0055; neighbours 1 O at 0.97 Å
H ×2 at 0.7182 0.7585 0.5701; neighbours 1 O at 0.97 Å
Pt ×2 at 0.7409 0.6751 0.2837; neighbours 2 O at 2.00 Å, 4 N at 2.03–2.05 Å
N ×2 at 0.7430 0.9301 0.2865; neighbours 1 N at 1.21 Å, 1 Pt at 2.04 Å
N ×2 at 0.7189 0.0287 0.1631; neighbours 2 N at 1.15–1.21 Å
N ×2 at 0.6925 0.1333 0.0528; neighbours 1 N at 1.15 Å
N ×2 at 0.3693 0.7618 0.3504; neighbours 1 N at 1.21 Å, 1 Pt at 2.05 Å
N ×2 at 0.2740 0.9225 0.3377; neighbours 2 N at 1.15–1.21 Å
N ×2 at 0.1724 0.0727 0.3268; neighbours 1 N at 1.15 Å
N ×2 at 0.7532 0.4142 0.2916; neighbours 3 H at 1.02 Å, 1 Pt at 2.04 Å
N ×2 at 0.1097 0.5810 0.2121; neighbours 3 H at 1.02 Å, 1 Pt at 2.03 Å
O ×2 at 0.7948 0.6859 0.0238; neighbours 1 H at 0.97 Å, 1 Pt at 2.00 Å
O ×2 at 0.7029 0.6504 0.5417; neighbours 1 H at 0.97 Å, 1 Pt at 2.01 Å
Volume 175.6 Å³ per formula unit, formation energy -142 kJ/mol

### PtH6N4O4
Space group P2_1/c (No. 14), 60 atoms in the conventional cell
Cell: a = 6.785 Å, b = 12.582 Å, c = 6.989 Å, β = 110.30 °
H ×4 at 0.6468 0.3786 0.5075; neighbours 1 N at 1.02 Å
H ×4 at 0.6345 0.3694 0.2680; neighbours 1 N at 1.02 Å
H ×4 at 0.7601 0.2797 0.4332; neighbours 1 N at 1.02 Å
H ×4 at 0.0509 0.3747 0.1702; neighbours 1 N at 1.02 Å
H ×4 at 0.2717 0.4422 0.2596; neighbours 1 N at 1.02 Å
H ×4 at 0.1592 0.3976 0.4169; neighbours 1 N at 1.02 Å
Pt ×4 at 0.3592 0.2407 0.3233; neighbours 4 N at 2.00–2.05 Å
N ×4 at 0.0905 0.1596 0.2595; neighbours 2 O at 1.23 Å, 1 Pt at 2.00 Å
N ×4 at 0.5309 0.1078 0.3528; neighbours 2 O at 1.24 Å, 1 Pt at 2.01 Å
N ×4 at 0.6306 0.3268 0.3912; neighbours 3 H at 1.02 Å, 1 Pt at 2.05 Å
N ×4 at 0.1906 0.3791 0.2878; neighbours 3 H at 1.02 Å, 1 Pt at 2.05 Å
O ×4 at 0.0507 0.0822 0.1443; neighbours 1 N at 1.23 Å
O ×4 at 0.9579 0.1896 0.3342; neighbours 1 N at 1.25 Å
O ×4 at 0.5063 0.0503 0.2024; neighbours 1 N at 1.24 Å
O ×4 at 0.6686 0.0846 0.5172; neighbours 1 N at 1.24 Å
Volume 139.9 Å³ per formula unit, formation energy -523 kJ/mol

### PtH6N4O4
Space group C2/m (No. 12), 30 atoms in the conventional cell
Cell: a = 7.417 Å, b = 8.939 Å, c = 4.377 Å, β = 98.34 °
H ×8 at 0.7326 0.4077 0.0975; neighbours 1 N at 1.02 Å
H ×4 at 0.6499 0.5000 0.3705; neighbours 1 N at 1.02 Å
Pt ×2 at 0.5000 0.0000 0.5000; neighbours 4 N at 2.01–2.04 Å
N ×4 at 0.5000 0.7753 0.5000; neighbours 2 O at 1.24 Å, 1 Pt at 2.01 Å
N ×4 at 0.7505 0.5000 0.2347; neighbours 3 H at 1.02 Å, 1 Pt at 2.04 Å
O ×8 at 0.4003 0.7052 0.2979; neighbours 1 N at 1.24 Å
Volume 143.6 Å³ per formula unit, formation energy -526 kJ/mol